Polymorphs of PaBi3 (calculated, machine-learned potential, ±3 kJ/mol)

1) I4/mmm, 112.8 Å³ per formula unit, relative energy 0.0 kJ/mol
   Pa: 12 Bi at 3.23–3.54 Å, 4 Pa at 4.57 Å
   Bi: 8 Bi at 3.23–3.54 Å, 4 Pa at 3.54 Å
   Bi: 4 Pa at 3.23 Å, 8 Bi at 3.54 Å
2) P6_3/mmc, 113.7 Å³ per formula unit, relative energy 11.6 kJ/mol
   Pa: 12 Bi at 3.33–3.49 Å, 6 Pa at 4.85 Å
   Bi: 8 Bi at 3.21–3.57 Å, 4 Pa at 3.33–3.49 Å

* * *

Polymorphs of PaGa3 (±0.6 kcal/mol)

a) P6_3/mmc, 75.7 Å³ per formula unit, relative energy 2.4 kcal/mol; a = 6.225 Å, c = 4.513 Å
   Pa (0.667, 0.333, 0.250): 12 Ga at 3.01–3.12 Å, 8 Pa at 4.24–4.51 Å
   Ga (0.296, 0.148, 0.750): 6 Ga at 2.76 Å, 4 Pa at 3.01–3.12 Å
b) Pm-3m, 77.4 Å³ per formula unit, relative energy 0.0 kcal/mol; a = 4.261 Å
   Pa (0.500, 0.500, 0.500): 12 Ga at 3.01 Å, 6 Pa at 4.26 Å
   Ga (0.000, 0.500, 0.000): 4 Pa at 3.01 Å, 8 Ga at 3.01 Å